Relaxed crystal structure (calculated, ±0.05 eV per atom)

### NaMgCd2
Space group Fm-3m (No. 225), 16 atoms in the conventional cell
Cell: a = 7.094 Å
Na ×4 at 0.0000 0.5000 0.5000; neighbours 8 Cd at 3.07 Å, 6 Mg at 3.55 Å
Mg ×4 at 0.0000 0.0000 0.5000; neighbours 8 Cd at 3.07 Å, 6 Na at 3.55 Å
Cd ×8 at 0.2500 0.7500 0.2500; neighbours 4 Na at 3.07 Å, 4 Mg at 3.07 Å, 6 Cd at 3.55 Å
Volume 89.3 Å³ per formula unit, formation energy −0.13 eV per formula unit

---

WH2O5
Space group P2_1/c (No. 14), 32 atoms in the conventional cell
Cell: a = 7.306 Å, b = 3.859 Å, c = 12.481 Å, β = 111.78 °
H ×4; neighbours 1 O at 0.97 Å
H ×4; neighbours 1 O at 0.97 Å
W ×4; neighbours 7 O at 1.70–2.26 Å
O ×4; neighbours 1 W at 1.70 Å
O ×4; neighbours 3 W at 2.02–2.05 Å
O ×4; neighbours 2 H at 0.97 Å, 1 W at 2.26 Å
O ×4; neighbours 1 O at 1.46 Å, 1 W at 1.92 Å
O ×4; neighbours 1 O at 1.46 Å, 1 W at 1.91 Å
Volume 81.7 Å³ per formula unit, formation energy -11.31 eV per formula unit